## Crystal structures (calculated, ±0.03 eV per atom)

SrSiO2F6
Space group C2/m (No. 12), 40 atoms in the conventional cell
Cell: a = 9.758 Å, b = 5.641 Å, c = 9.710 Å, β = 90.89 °
Sr ×4 at 0.3318 0.0000 0.2492; neighbours 6 F at 2.41–2.44 Å, 3 O at 2.94–3.10 Å
Si ×2 at 0.5000 0.5000 0.5000; neighbours 6 F at 1.68 Å
Si ×2 at 0.0000 0.0000 0.0000; neighbours 6 F at 1.68 Å
O ×4 at 0.1270 0.5000 0.3118; neighbours 1 O at 1.21 Å, 1 Sr at 2.94 Å
O ×4 at 0.2966 0.0000 0.7845; neighbours 1 O at 1.21 Å, 2 Sr at 3.10 Å
F ×4 at 0.1169 0.0000 0.3739; neighbours 1 Si at 1.69 Å, 1 Sr at 2.44 Å
F ×4 at 0.3408 0.5000 0.9303; neighbours 1 Si at 1.68 Å, 1 Sr at 2.41 Å
F ×8 at 0.9091 0.2109 0.4167; neighbours 1 Si at 1.68 Å, 1 Sr at 2.42 Å
F ×8 at 0.5477 0.2880 0.8884; neighbours 1 Si at 1.68 Å, 1 Sr at 2.42 Å
Volume 133.6 Å³ per formula unit, formation energy -30.43 eV per formula unit

Y4TiSi2O9F6
Space group Cmcm (No. 63), 88 atoms in the conventional cell
Cell: a = 14.827 Å, b = 10.541 Å, c = 7.017 Å
Y ×8 at 0.6461 0.4357 0.2500; neighbours 5 F at 2.18–2.29 Å, 2 O at 2.22–2.27 Å
Y ×8 at 0.3699 0.2076 0.7500; neighbours 3 F at 2.18–2.32 Å, 5 O at 2.29–2.45 Å
Ti ×4 at 0.0000 0.5000 0.5000; neighbours 6 O at 1.88–1.97 Å
Si ×8 at 0.1569 0.6200 0.2500; neighbours 4 O at 1.62–1.65 Å
O ×16 at 0.5940 0.1269 0.4432; neighbours 1 Si at 1.65 Å, 1 Ti at 1.97 Å, 1 Y at 2.38 Å
O ×8 at 0.2812 0.2467 0.2500; neighbours 1 Si at 1.62 Å, 2 Y at 2.27–2.29 Å
O ×4 at 0.5000 0.0637 0.7500; neighbours 2 Ti at 1.88 Å, 2 Y at 2.45 Å
O ×8 at 0.7915 0.5153 0.7500; neighbours 1 Si at 1.62 Å, 2 Y at 2.22–2.34 Å
F ×16 at 0.3584 0.3875 0.9383; neighbours 3 Y at 2.25–2.32 Å
F ×4 at 0.5000 0.6950 0.2500; neighbours 2 Y at 2.18 Å
F ×4 at 0.5000 0.5903 0.7500; neighbours 2 Y at 2.18 Å
Volume 274.2 Å³ per formula unit, formation energy -86.27 eV per formula unit

SmOF
Space group R-3m (No. 166), 18 atoms in the conventional cell
Cell: a = 3.879 Å, c = 19.317 Å
Sm ×6 at 0.3333 0.6667 0.9085; neighbours 4 O at 2.32 Å, 4 F at 2.47 Å
O ×6 at 0.3333 0.6667 0.7885; neighbours 4 Sm at 2.32 Å
F ×6 at 0.6667 0.3333 0.9634; neighbours 4 Sm at 2.47 Å
Volume 42.0 Å³ per formula unit, formation energy -12.38 eV per formula unit

Sn2OF2
Space group P-1 (No. 2), 20 atoms in the conventional cell
Cell: a = 5.777 Å, b = 8.079 Å, c = 8.091 Å, α = 96.51 °, β = 93.62 °, γ = 93.58 °
Sn ×2 at 0.4633 0.7347 0.5076; neighbours 3 F at 2.05–2.60 Å, 1 O at 2.10 Å
Sn ×2 at 0.8853 0.5580 0.2441; neighbours 2 O at 2.09–2.14 Å, 1 F at 2.22 Å
Sn ×2 at 0.9617 0.0074 0.2349; neighbours 3 F at 2.05–2.62 Å, 1 O at 2.10 Å
Sn ×2 at 0.3851 0.7445 0.0590; neighbours 2 O at 2.09–2.14 Å, 1 F at 2.22 Å
O ×2 at 0.5923 0.7057 0.2700; neighbours 3 Sn at 2.09–2.14 Å
O ×2 at 0.0922 0.7697 0.2065; neighbours 3 Sn at 2.09–2.14 Å
F ×2 at 0.2476 0.0753 0.4263; neighbours 2 Sn at 2.19 Å
F ×2 at 0.2949 0.4278 0.4300; neighbours 2 Sn at 2.05–2.60 Å
F ×2 at 0.2055 0.0701 0.0742; neighbours 2 Sn at 2.05–2.62 Å
F ×2 at 0.2499 0.4787 0.0213; neighbours 2 Sn at 2.22 Å
Volume 93.4 Å³ per formula unit, formation energy -9.79 eV per formula unit

Sn9O4F10
Space group P-1 (No. 2), 46 atoms in the conventional cell
Cell: a = 7.218 Å, b = 10.251 Å, c = 11.754 Å, α = 91.62 °, β = 100.04 °, γ = 102.73 °
Sn ×2 at 0.1358 0.3032 0.9630; neighbours 3 F at 2.07–2.51 Å, 1 O at 2.21 Å
Sn ×2 at 0.6692 0.3476 0.1024; neighbours 3 O at 2.17–2.45 Å, 1 F at 2.22 Å
Sn ×2 at 0.8372 0.0192 0.1852; neighbours 3 F at 2.03–2.46 Å, 1 O at 2.08 Å
Sn ×2 at 0.3347 0.0657 0.1426; neighbours 3 O at 2.10–2.49 Å, 1 F at 2.28 Å
Sn ×2 at 0.3562 0.7573 0.3019; neighbours 5 F at 2.03–2.45 Å
Sn ×2 at 0.3013 0.3777 0.2653; neighbours 2 F at 2.10–2.42 Å, 3 O at 2.17–2.76 Å
Sn ×2 at 0.8301 0.5737 0.3924; neighbours 2 F at 2.04 Å, 1 O at 2.10 Å
Sn ×2 at 0.6960 0.2217 0.3759; neighbours 3 O at 2.14–2.24 Å, 1 F at 2.48 Å
Sn ×2 at 0.2023 0.0945 0.4431; neighbours 1 O at 2.08 Å, 2 F at 2.11 Å
O ×2 at 0.3526 0.2769 0.1130; neighbours 4 Sn at 2.17–2.27 Å
O ×2 at 0.6350 0.1336 0.1934; neighbours 4 Sn at 2.08–2.45 Å
O ×2 at 0.6943 0.3999 0.2851; neighbours 4 Sn at 2.10–2.76 Å
O ×2 at 0.3867 0.1866 0.3363; neighbours 4 Sn at 2.08–2.49 Å
F ×2 at 0.0644 0.8851 0.9488; neighbours 2 Sn at 2.03–2.51 Å
F ×2 at 0.6239 0.9098 0.0444; neighbours 2 Sn at 2.15–2.28 Å
F ×2 at 0.1210 0.4416 0.0904; neighbours 2 Sn at 2.07–2.42 Å
F ×2 at 0.6343 0.5569 0.0896; neighbours 2 Sn at 2.13–2.22 Å
F ×2 at 0.0296 0.6259 0.2881; neighbours 2 Sn at 2.04–2.42 Å
F ×2 at 0.0320 0.2436 0.2574; neighbours 2 Sn at 2.10–2.46 Å
F ×2 at 0.5770 0.9188 0.4176; neighbours 2 Sn at 2.11–2.26 Å
F ×2 at 0.2086 0.9037 0.3751; neighbours 2 Sn at 2.11–2.25 Å
F ×2 at 0.6644 0.6925 0.3103; neighbours 2 Sn at 2.04–2.45 Å
F ×2 at 0.3803 0.6667 0.4538; neighbours 2 Sn at 2.03–2.48 Å
Volume 416.6 Å³ per formula unit, formation energy -46.00 eV per formula unit

Sn4OF6
Space group P2_12_12_1 (No. 19), 44 atoms in the conventional cell
Cell: a = 4.887 Å, b = 10.658 Å, c = 15.977 Å
Sn ×4 at 0.9575 0.5873 0.5129; neighbours 1 O at 2.06 Å, 3 F at 2.11–2.34 Å
Sn ×4 at 0.9675 0.4738 0.1906; neighbours 1 O at 2.05 Å, 3 F at 2.08–2.36 Å
Sn ×4 at 0.4580 0.7009 0.3180; neighbours 1 O at 2.06 Å, 3 F at 2.09–2.57 Å
Sn ×4 at 0.3642 0.3113 0.4100; neighbours 4 F at 2.06–2.27 Å
O ×4 at 0.6661 0.3707 0.1332; neighbours 3 Sn at 2.05 Å
F ×4 at 0.1500 0.4755 0.0730; neighbours 2 Sn at 2.08–2.25 Å
F ×4 at 0.6996 0.6259 0.1209; neighbours 2 Sn at 2.06–2.36 Å
F ×4 at 0.2356 0.2350 0.5359; neighbours 2 Sn at 2.07–2.26 Å
F ×4 at 0.8650 0.7075 0.7955; neighbours 2 Sn at 2.11–2.27 Å
F ×4 at 0.1395 0.7639 0.5330; neighbours 3 Sn at 2.11–2.57 Å
F ×4 at 0.3456 0.7217 0.7016; neighbours 2 Sn at 2.09–2.28 Å
Volume 208.0 Å³ per formula unit, formation energy -24.20 eV per formula unit